# Crystal structures (calculated, ±0.03 eV per atom)

### Ca3CoO6
Space group R-3c (No. 167), 60 atoms in the conventional cell
Cell: a = 8.746 Å, c = 11.316 Å
Ca ×18; neighbours 8 O at 2.36–2.52 Å
Co ×6; neighbours 6 O at 1.86 Å
O ×36; neighbours 1 Co at 1.86 Å, 4 Ca at 2.36–2.52 Å
Volume 124.9 Å³ per formula unit, formation energy −21.30 eV per formula unit

### CaCoP2O7
Space group P-1 (No. 2), 22 atoms in the conventional cell
Cell: a = 6.456 Å, b = 6.465 Å, c = 6.504 Å, α = 66.59 °, β = 82.90 °, γ = 87.80 °
Ca ×2; neighbours 8 O at 2.29–2.95 Å
Co ×2; neighbours 6 O at 2.07–2.19 Å
P ×2; neighbours 4 O at 1.51–1.61 Å
P ×2; neighbours 4 O at 1.49–1.57 Å
O ×2; neighbours 1 P at 1.52 Å, 1 Co at 2.07 Å, 1 Ca at 2.34 Å
O ×2; neighbours 1 P at 1.51 Å, 1 Co at 2.10 Å, 1 Ca at 2.53 Å
O ×2; neighbours 1 P at 1.51 Å, 1 Co at 2.15 Å, 1 Ca at 2.64 Å
O ×2; neighbours 1 P at 1.49 Å, 2 Ca at 2.29–2.33 Å
O ×2; neighbours 1 P at 1.52 Å, 1 Co at 2.17 Å, 2 Ca at 2.37–2.95 Å
O ×2; neighbours 2 P at 1.57–1.61 Å
O ×2; neighbours 1 P at 1.54 Å, 2 Co at 2.13–2.19 Å, 1 Ca at 2.71 Å
Volume 123.6 Å³ per formula unit, formation energy −29.20 eV per formula unit

### CaCo3P3O13
Space group P2_1/m (No. 11), 40 atoms in the conventional cell
Cell: a = 7.398 Å, b = 6.292 Å, c = 10.069 Å, β = 99.97 °
Ca ×2; neighbours 7 O at 2.36–2.49 Å
Co ×2; neighbours 6 O at 1.81–2.17 Å
Co ×2; neighbours 5 O at 1.80–1.97 Å
Co ×2; neighbours 6 O at 1.95–2.08 Å
P ×2; neighbours 4 O at 1.50–1.56 Å
P ×2; neighbours 4 O at 1.51–1.56 Å
P ×2; neighbours 4 O at 1.52–1.54 Å
O ×2; neighbours 1 P at 1.54 Å, 2 Co at 1.95–2.14 Å
O ×4; neighbours 1 P at 1.53 Å, 1 Co at 1.97 Å, 1 Ca at 2.49 Å
O ×2; neighbours 1 P at 1.51 Å, 1 Co at 1.89 Å
O ×4; neighbours 1 P at 1.54 Å, 1 Co at 1.95 Å, 1 Ca at 2.43 Å
O ×2; neighbours 1 P at 1.50 Å, 1 Co at 1.93 Å
O ×2; neighbours 3 Co at 1.81–1.98 Å
O ×2; neighbours 1 P at 1.56 Å, 1 Co at 1.80 Å
O ×4; neighbours 1 P at 1.53 Å, 1 Co at 1.97 Å, 1 Ca at 2.44 Å
O ×2; neighbours 1 P at 1.52 Å, 1 Co at 2.17 Å, 1 Ca at 2.36 Å
O ×2; neighbours 1 P at 1.56 Å, 2 Co at 2.08 Å
Volume 230.8 Å³ per formula unit, formation energy −43.20 eV per formula unit

### CaCo2P4O14
Space group P1 (No. 1), 21 atoms in the conventional cell
Cell: a = 6.248 Å, b = 6.271 Å, c = 6.956 Å, α = 86.11 °, β = 65.09 °, γ = 81.97 °
Ca ×1; neighbours 9 O at 2.19–3.14 Å
Co ×1; neighbours 6 O at 1.93–2.09 Å
Co ×1; neighbours 6 O at 1.86–2.19 Å
P ×1; neighbours 4 O at 1.47–1.57 Å
P ×1; neighbours 4 O at 1.47–1.59 Å
P ×1; neighbours 4 O at 1.50–1.58 Å
P ×1; neighbours 4 O at 1.51–1.56 Å
O ×1; neighbours 2 P at 1.56–1.59 Å
O ×1; neighbours 2 P at 1.57 Å
O ×1; neighbours 1 P at 1.52 Å, 1 Co at 1.99 Å, 1 Ca at 2.51 Å
O ×1; neighbours 1 P at 1.54 Å, 1 Co at 1.86 Å
O ×1; neighbours 1 P at 1.50 Å, 1 Co at 1.98 Å
O ×1; neighbours 1 P at 1.53 Å, 1 Co at 1.99 Å, 1 Ca at 2.71 Å
O ×1; neighbours 1 P at 1.52 Å, 1 Co at 1.98 Å, 1 Ca at 2.46 Å
O ×1; neighbours 1 P at 1.52 Å, 1 Co at 1.93 Å, 1 Ca at 3.05 Å
O ×1; neighbours 1 P at 1.47 Å, 1 Ca at 2.23 Å
O ×1; neighbours 1 P at 1.47 Å, 1 Ca at 2.19 Å
O ×1; neighbours 1 P at 1.54 Å, 2 Co at 2.09 Å
O ×1; neighbours 1 P at 1.51 Å, 1 Co at 1.93 Å, 1 Ca at 3.14 Å
O ×1; neighbours 1 P at 1.52 Å, 1 Co at 1.94 Å, 1 Ca at 2.54 Å
O ×1; neighbours 1 P at 1.56 Å, 2 Co at 2.06–2.19 Å, 1 Ca at 2.61 Å
Volume 244.7 Å³ per formula unit, formation energy −48.12 eV per formula unit

### CaCo2P2O10
Space group Fddd (No. 70), 120 atoms in the conventional cell
Cell: a = 6.958 Å, b = 11.235 Å, c = 15.456 Å
Ca ×8; neighbours 8 O at 2.30–2.62 Å
Co ×16; neighbours 6 O at 1.80–1.95 Å
P ×16; neighbours 4 O at 1.53 Å
O ×32; neighbours 1 P at 1.54 Å, 1 Co at 1.95 Å, 1 Ca at 2.62 Å
O ×16; neighbours 2 Co at 1.80 Å
O ×32; neighbours 1 P at 1.53 Å, 1 Co at 1.92 Å, 1 Ca at 2.30 Å
Volume 151.0 Å³ per formula unit, formation energy −30.37 eV per formula unit

### CaCoP2O7
Space group P2_1/c (No. 14), 44 atoms in the conventional cell
Cell: a = 7.263 Å, b = 8.667 Å, c = 9.001 Å, β = 116.56 °
Ca ×4; neighbours 7 O at 2.28–2.87 Å
Co ×4; neighbours 6 O at 2.07–2.15 Å
P ×4; neighbours 4 O at 1.51–1.60 Å
P ×4; neighbours 4 O at 1.51–1.60 Å
O ×4; neighbours 2 P at 1.60 Å, 1 Ca at 2.87 Å
O ×4; neighbours 1 P at 1.51 Å, 2 Ca at 2.28–2.49 Å
O ×4; neighbours 1 P at 1.51 Å, 1 Co at 2.14 Å, 1 Ca at 2.47 Å
O ×4; neighbours 1 P at 1.53 Å, 2 Co at 2.08–2.13 Å
O ×4; neighbours 1 P at 1.52 Å, 1 Co at 2.10 Å, 1 Ca at 2.29 Å
O ×4; neighbours 1 P at 1.51 Å, 1 Co at 2.07 Å, 1 Ca at 2.31 Å
O ×4; neighbours 1 P at 1.51 Å, 1 Co at 2.15 Å, 1 Ca at 2.31 Å
Volume 126.7 Å³ per formula unit, formation energy −28.97 eV per formula unit

### CaCo2PrO6
Space group Pmn2_1 (No. 31), 20 atoms in the conventional cell
Cell: a = 7.372 Å, b = 5.349 Å, c = 5.181 Å
Ca ×2; neighbours 10 O at 2.26–3.13 Å
Pr ×2; neighbours 12 O at 2.23–3.35 Å
Co ×4; neighbours 6 O at 1.90–1.93 Å
O ×2; neighbours 2 Co at 1.91 Å, 2 Pr at 2.23–3.02 Å, 2 Ca at 2.33–3.13 Å
O ×4; neighbours 2 Co at 1.92 Å, 2 Pr at 2.25–3.35 Å, 2 Ca at 2.49–2.55 Å
O ×4; neighbours 2 Co at 1.93 Å, 1 Ca at 2.28 Å, 2 Pr at 2.45–2.57 Å
O ×2; neighbours 2 Co at 1.90 Å, 2 Pr at 2.26–3.19 Å, 2 Ca at 2.26–3.00 Å
Volume 102.2 Å³ per formula unit, formation energy −22.68 eV per formula unit

### CaCoPrO4
Space group I4mm (No. 107), 14 atoms in the conventional cell
Cell: a = 3.718 Å, c = 11.844 Å
Ca ×2; neighbours 9 O at 2.32–2.65 Å
Pr ×2; neighbours 9 O at 2.28–2.65 Å
Co ×2; neighbours 6 O at 1.86–2.04 Å
O ×2; neighbours 1 Co at 2.04 Å, 1 Ca at 2.32 Å, 4 Pr at 2.65 Å
O ×2; neighbours 1 Co at 1.90 Å, 1 Pr at 2.28 Å, 4 Ca at 2.65 Å
O ×4; neighbours 2 Co at 1.86 Å, 2 Pr at 2.47 Å, 2 Ca at 2.51 Å
Volume 81.9 Å³ per formula unit, formation energy −19.24 eV per formula unit